Relaxed crystal structures (calculated, ±5 kJ/mol per atom)

### Li4Ni3Fe3V2O16
Space group P1 (No. 1), 28 atoms in the conventional cell
Cell: a = 5.738 Å, b = 5.769 Å, c = 9.358 Å, α = 92.60 °, β = 90.41 °, γ = 119.81 °
Li ×1 at 0.3228 0.6503 0.8985; neighbours 4 O at 1.88–1.99 Å
Li ×1 at 0.0097 0.0072 0.9907; neighbours 4 O at 1.78–1.98 Å
Li ×1 at 0.9936 0.9816 0.4914; neighbours 4 O at 1.78–2.01 Å
Li ×1 at 0.6581 0.3367 0.4045; neighbours 4 O at 1.89–1.96 Å
V ×1 at 0.3169 0.6456 0.4971; neighbours 6 O at 1.70–2.32 Å
V ×1 at 0.6560 0.2993 0.9924; neighbours 6 O at 1.72–2.15 Å
Fe ×1 at 0.1642 0.8167 0.2175; neighbours 6 O at 1.82–2.33 Å
Fe ×1 at 0.6592 0.8263 0.2179; neighbours 6 O at 1.93–2.16 Å
Fe ×1 at 0.8239 0.6548 0.7229; neighbours 6 O at 1.94–2.17 Å
Ni ×1 at 0.1775 0.3490 0.2154; neighbours 6 O at 1.94–2.08 Å
Ni ×1 at 0.3421 0.1663 0.7141; neighbours 6 O at 1.85–2.17 Å
Ni ×1 at 0.8224 0.1644 0.7131; neighbours 6 O at 1.85–2.19 Å
O ×1 at 0.1793 0.8357 0.5960; neighbours 1 V at 1.86 Å, 1 Ni at 1.94 Å, 1 Li at 1.94 Å, 1 Fe at 2.17 Å
O ×1 at 0.4672 0.9757 0.3328; neighbours 2 Fe at 1.82–2.00 Å, 1 Li at 1.89 Å, 1 V at 2.32 Å
O ×1 at 0.3233 0.6729 0.1045; neighbours 2 Fe at 1.82–1.95 Å, 1 Li at 1.93 Å, 1 Ni at 1.98 Å
O ×1 at 0.0191 0.0067 0.3022; neighbours 1 Li at 1.78 Å, 2 Fe at 1.83–1.93 Å, 1 Ni at 1.94 Å
O ×1 at 0.0122 0.0223 0.8016; neighbours 1 Li at 1.78 Å, 2 Ni at 1.86 Å, 1 Fe at 1.94 Å
O ×1 at 0.6606 0.8398 0.5926; neighbours 1 V at 1.91 Å, 1 Ni at 1.93 Å, 1 Li at 1.94 Å, 1 Fe at 2.14 Å
O ×1 at 0.0376 0.5267 0.3559; neighbours 1 V at 1.89 Å, 1 Li at 1.96 Å, 1 Fe at 2.00 Å, 1 Ni at 2.03 Å
O ×1 at 0.4956 0.5459 0.3548; neighbours 1 V at 1.92 Å, 1 Li at 1.93 Å, 1 Fe at 1.96 Å, 1 Ni at 2.02 Å
O ×1 at 0.8489 0.6686 0.0899; neighbours 2 Fe at 1.94–2.09 Å, 1 Li at 1.98 Å, 1 V at 2.02 Å
O ×1 at 0.1787 0.3558 0.5826; neighbours 1 V at 1.70 Å, 1 Li at 2.01 Å, 2 Ni at 2.17–2.19 Å
O ×1 at 0.5104 0.4711 0.8413; neighbours 1 Ni at 1.88 Å, 1 Li at 1.89 Å, 1 Fe at 1.96 Å, 1 V at 2.15 Å
O ×1 at 0.9574 0.4662 0.8409; neighbours 1 Ni at 1.88 Å, 1 Li at 1.88 Å, 1 Fe at 1.98 Å, 1 V at 2.11 Å
O ×1 at 0.6535 0.3110 0.6112; neighbours 2 Ni at 1.85 Å, 1 Li at 1.95 Å, 1 Fe at 1.96 Å
O ×1 at 0.3651 0.1955 0.0846; neighbours 1 V at 1.72 Å, 1 Li at 1.95 Å, 1 Ni at 2.08 Å, 1 Fe at 2.33 Å
O ×1 at 0.5175 0.0325 0.8517; neighbours 1 V at 1.82 Å, 1 Li at 1.99 Å, 2 Ni at 2.03 Å
O ×1 at 0.8256 0.1722 0.0896; neighbours 1 V at 1.75 Å, 1 Li at 1.95 Å, 1 Ni at 2.08 Å, 1 Fe at 2.16 Å
Volume 268.4 Å³ per formula unit, formation energy -4858 kJ/mol

### CaNpP2O8
Space group P-1 (No. 2), 24 atoms in the conventional cell
Cell: a = 6.291 Å, b = 6.554 Å, c = 6.829 Å, α = 88.63 °, β = 88.64 °, γ = 76.59 °
Ca ×2 at 0.9134 0.2844 0.3501; neighbours 9 O at 2.40–2.90 Å
Np ×2 at 0.3842 0.7738 0.1699; neighbours 10 O at 2.33–2.76 Å
P ×2 at 0.3931 0.2998 0.3304; neighbours 4 O at 1.52–1.55 Å
P ×2 at 0.8804 0.8036 0.1601; neighbours 4 O at 1.53 Å
O ×2 at 0.2026 0.4853 0.3740; neighbours 1 P at 1.53 Å, 2 Ca at 2.43–2.49 Å, 1 Np at 2.76 Å
O ×2 at 0.6841 0.9724 0.0856; neighbours 1 P at 1.54 Å, 2 Np at 2.36–2.58 Å
O ×2 at 0.2975 0.1110 0.2961; neighbours 1 P at 1.52 Å, 1 Np at 2.33 Å, 1 Ca at 2.44 Å
O ×2 at 0.7642 0.6325 0.2267; neighbours 1 P at 1.53 Å, 1 Np at 2.39 Å, 1 Ca at 2.40 Å
O ×2 at 0.9388 0.2638 0.9959; neighbours 1 P at 1.53 Å, 1 Np at 2.41 Å, 1 Ca at 2.43 Å
O ×2 at 0.4331 0.7477 0.5115; neighbours 1 P at 1.53 Å, 1 Np at 2.36 Å, 1 Ca at 2.41 Å
O ×2 at 0.5029 0.3746 0.1446; neighbours 1 P at 1.55 Å, 2 Np at 2.40–2.56 Å, 1 Ca at 2.90 Å
O ×2 at 0.9979 0.8891 0.3230; neighbours 1 P at 1.54 Å, 2 Ca at 2.50–2.53 Å, 1 Np at 2.58 Å
Volume 136.9 Å³ per formula unit, formation energy -3643 kJ/mol

### NaAgCd2
Space group I4/mmm (No. 139), 8 atoms in the conventional cell
Cell: a = 4.562 Å, c = 7.694 Å
Na ×2 at 0.5000 0.5000 0.5000; neighbours 8 Cd at 2.98 Å, 6 Ag at 3.23–3.85 Å
Cd ×4 at 0.0000 0.5000 0.2500; neighbours 4 Ag at 2.98 Å, 4 Na at 2.98 Å, 4 Cd at 3.23 Å
Ag ×2 at 0.5000 0.5000 0.0000; neighbours 8 Cd at 2.98 Å, 6 Na at 3.23–3.85 Å
Volume 80.1 Å³ per formula unit, formation energy -12 kJ/mol

### LaOs2
Space group P6_3/mmc (No. 194), 12 atoms in the conventional cell
Cell: a = 5.376 Å, c = 9.130 Å
La ×4 at 0.3333 0.6667 0.4346; neighbours 12 Os at 3.16–3.26 Å, 4 La at 3.33–3.37 Å
Os ×2 at 0.0000 0.0000 0.5000; neighbours 6 Os at 2.77 Å, 6 La at 3.16 Å
Os ×6 at 0.8308 0.1692 0.2500; neighbours 6 Os at 2.65–2.77 Å, 6 La at 3.17–3.26 Å
Volume 57.1 Å³ per formula unit, formation energy 4 kJ/mol
Same arrangement of atoms: YbFe2, Mg2Eu, ThTc2, HoFe2

### Co5FeO12
Space group C2/m (No. 12), 36 atoms in the conventional cell
Cell: a = 4.840 Å, b = 8.420 Å, c = 8.774 Å, β = 90.01 °
Fe ×2 at 0.0000 0.0000 0.5000; neighbours 6 O at 1.86 Å
Co ×4 at 0.0000 0.1667 0.0000; neighbours 6 O at 1.87 Å
Co ×4 at 0.5000 0.1667 0.5000; neighbours 6 O at 1.87 Å
Co ×2 at 0.0000 0.5000 0.0000; neighbours 6 O at 1.86 Å
O ×8 at 0.1656 0.1659 0.3927; neighbours 1 Fe at 1.87 Å, 2 Co at 1.87 Å
O ×8 at 0.1665 0.3333 0.1065; neighbours 3 Co at 1.87 Å
O ×4 at 0.3335 0.5000 0.8936; neighbours 3 Co at 1.86 Å
O ×4 at 0.6680 0.0000 0.3927; neighbours 1 Fe at 1.86 Å, 2 Co at 1.88 Å
Volume 178.8 Å³ per formula unit, formation energy -1653 kJ/mol

### ScRuSi
Space group P-62m (No. 189), 9 atoms in the conventional cell
Cell: a = 6.856 Å, c = 3.366 Å
Sc ×3 at 0.4016 0.4016 0.5000; neighbours 5 Si at 2.68–2.75 Å, 6 Ru at 2.91–2.94 Å, 6 Sc at 3.37–3.62 Å
Si ×2 at 0.6667 0.3333 0.0000; neighbours 3 Ru at 2.61 Å, 6 Sc at 2.68 Å
Si ×1 at 0.0000 0.0000 0.5000; neighbours 6 Ru at 2.41 Å, 3 Sc at 2.75 Å
Ru ×3 at 0.7482 0.7482 0.0000; neighbours 4 Si at 2.41–2.61 Å, 6 Sc at 2.91–2.94 Å, 4 Ru at 2.99–3.37 Å
Volume 45.7 Å³ per formula unit, formation energy -268 kJ/mol